## Crystal structures (calculated, ±3 kJ/mol per atom)

Rb3PrF6
Space group I4/mmm (No. 139), 20 atoms in the conventional cell
Cell: a = 7.201 Å, c = 9.671 Å
Rb ×4 at 0.0000 0.5000 0.2500; neighbours 8 F at 2.77–3.60 Å
Rb ×2 at 0.0000 0.0000 0.5000; neighbours 2 F at 2.54 Å
Pr ×2 at 0.5000 0.5000 0.5000; neighbours 6 F at 2.25–2.30 Å
F ×8 at 0.8125 0.5000 0.5000; neighbours 1 Pr at 2.25 Å, 2 Rb at 2.77 Å
F ×4 at 0.5000 0.5000 0.7375; neighbours 1 Pr at 2.30 Å, 5 Rb at 2.54–3.60 Å
Volume 250.8 Å³ per formula unit, formation energy -3244 kJ/mol

Sr2PrF6
Space group Immm (No. 71), 18 atoms in the conventional cell
Cell: a = 4.106 Å, b = 5.817 Å, c = 12.332 Å
Sr ×4 at 0.0000 0.0000 0.6676; neighbours 8 F at 2.50 Å
Pr ×2 at 0.0000 0.0000 0.0000; neighbours 8 F at 2.54 Å
F ×4 at 0.0000 0.2430 0.5000; neighbours 2 Sr at 2.50 Å, 2 Pr at 2.54 Å
F ×8 at 0.5000 0.7532 0.6689; neighbours 3 Sr at 2.50 Å, 1 Pr at 2.55 Å
Volume 147.3 Å³ per formula unit, formation energy -3504 kJ/mol

PrZr3F15
Space group R3m (No. 160), 57 atoms in the conventional cell
Cell: a = 12.270 Å, c = 6.130 Å
Pr ×3 at 0.6667 0.3333 0.8392; neighbours 9 F at 2.34–2.42 Å
Zr ×9 at 0.4772 0.5228 0.6665; neighbours 7 F at 1.97–2.17 Å
F ×18 at 0.4141 0.0419 0.4418; neighbours 2 Zr at 2.12–2.17 Å
F ×9 at 0.2276 0.1138 0.5192; neighbours 1 Zr at 1.97 Å, 1 Pr at 2.42 Å
F ×9 at 0.5193 0.2597 0.1243; neighbours 1 Zr at 1.97 Å, 1 Pr at 2.35 Å
F ×9 at 0.5080 0.2540 0.5753; neighbours 1 Zr at 2.02 Å, 1 Pr at 2.34 Å
Volume 266.4 Å³ per formula unit, formation energy -7421 kJ/mol

PrZr2F11
Space group Ibam (No. 72), 56 atoms in the conventional cell
Cell: a = 7.751 Å, b = 10.028 Å, c = 10.919 Å
Pr ×4 at 0.0000 0.5000 0.2500; neighbours 8 F at 2.37 Å
Zr ×8 at 0.1333 0.8193 0.5000; neighbours 7 F at 2.02–2.09 Å
F ×16 at 0.3982 0.1852 0.6368; neighbours 1 Zr at 2.02 Å, 1 Pr at 2.37 Å
F ×8 at 0.3699 0.7193 0.5000; neighbours 2 Zr at 2.08 Å
F ×16 at 0.2359 0.5763 0.8705; neighbours 1 Zr at 2.03 Å, 1 Pr at 2.38 Å
F ×4 at 0.0000 0.0000 0.5000; neighbours 2 Zr at 2.09 Å
Volume 212.2 Å³ per formula unit, formation energy -5517 kJ/mol

PtF4
Space group Fdd2 (No. 43), 40 atoms in the conventional cell
Cell: a = 9.181 Å, b = 9.564 Å, c = 5.659 Å
Pt ×8 at 0.2500 0.7500 0.7534; neighbours 6 F at 1.86–2.03 Å
F ×16 at 0.3823 0.9165 0.2752; neighbours 1 Pt at 1.86 Å
F ×16 at 0.6283 0.8380 0.5129; neighbours 2 Pt at 1.95–2.03 Å
Volume 62.1 Å³ per formula unit, formation energy -605 kJ/mol

PtF6
Space group Pnma (No. 62), 28 atoms in the conventional cell
Cell: a = 9.295 Å, b = 8.481 Å, c = 4.910 Å
Pt ×4 at 0.3716 0.7500 0.4087; neighbours 6 F at 1.85 Å
F ×4 at 0.4901 0.7500 0.7106; neighbours 1 Pt at 1.85 Å
F ×4 at 0.2536 0.7500 0.1057; neighbours 1 Pt at 1.85 Å
F ×8 at 0.4842 0.9040 0.2499; neighbours 1 Pt at 1.85 Å
F ×8 at 0.2585 0.9037 0.5667; neighbours 1 Pt at 1.85 Å
Volume 96.8 Å³ per formula unit, formation energy -614 kJ/mol

Rb2PtF6
Space group P-3m1 (No. 164), 9 atoms in the conventional cell
Cell: a = 5.898 Å, c = 4.718 Å
Rb ×2 at 0.3333 0.6667 0.2087; neighbours 12 F at 2.90–3.01 Å
Pt ×1 at 0.0000 0.0000 0.5000; neighbours 6 F at 1.93 Å
F ×6 at 0.8412 0.1588 0.2768; neighbours 1 Pt at 1.93 Å, 4 Rb at 2.90–3.01 Å
Volume 142.1 Å³ per formula unit, formation energy -1998 kJ/mol

TbPtF7
Space group P2_1/c (No. 14), 36 atoms in the conventional cell
Cell: a = 8.827 Å, b = 5.432 Å, c = 11.895 Å, β = 117.97 °
Tb ×4 at 0.6877 0.2608 0.7639; neighbours 8 F at 2.18–2.37 Å
Pt ×4 at 0.7727 0.7572 0.5425; neighbours 6 F at 1.92 Å
F ×4 at 0.7926 0.9340 0.9137; neighbours 1 Pt at 1.93 Å, 1 Tb at 2.37 Å
F ×4 at 0.7752 0.4618 0.6326; neighbours 1 Pt at 1.92 Å, 1 Tb at 2.31 Å
F ×4 at 0.7575 0.9430 0.6747; neighbours 1 Pt at 1.93 Å, 1 Tb at 2.26 Å
F ×4 at 0.0190 0.7719 0.6390; neighbours 1 Pt at 1.93 Å, 1 Tb at 2.29 Å
F ×4 at 0.2235 0.9407 0.5414; neighbours 1 Pt at 1.93 Å, 1 Tb at 2.29 Å
F ×4 at 0.5262 0.7453 0.9495; neighbours 1 Pt at 1.92 Å, 1 Tb at 2.35 Å
F ×4 at 0.5353 0.5995 0.7304; neighbours 2 Tb at 2.18–2.20 Å
Volume 125.9 Å³ per formula unit, formation energy -2363 kJ/mol

## Crystal structures (±0.04 eV/atom)

YPtF7
Space group P2_1/c (No. 14), 36 atoms in the conventional cell
Cell: a = 8.738 Å, b = 5.408 Å, c = 11.810 Å, β = 117.72 °
Y ×4 at 0.1867 0.2608 0.2640
Pt ×4 at 0.2725 0.7580 0.0428
F ×4 at 0.2937 0.9350 0.4142
F ×4 at 0.2758 0.4625 0.1343
F ×4 at 0.2563 0.9454 0.1752
F ×4 at 0.5204 0.7739 0.1396
F ×4 at 0.7242 0.9393 0.0421
F ×4 at 0.0247 0.7459 0.4497
F ×4 at 0.0346 0.5962 0.2309
Volume 123.5 Å³ per formula unit, formation energy -2.757 eV/atom

PuF3
Space group P6_3/mmc (No. 194), 8 atoms in the conventional cell
Cell: a = 4.092 Å, c = 7.176 Å
Pu ×2 at 0.6667 0.3333 0.7500
F ×4 at 0.6667 0.3333 0.4210
F ×2 at 0.0000 0.0000 0.2500
Volume 52.0 Å³ per formula unit, formation energy -4.111 eV/atom
Same arrangement of atoms: ErH3, BiF3, Li3N, YH3